# Relaxed crystal structure (calculated, ±0.03 eV/atom)

Na2Ti4O9
Space group P1 (No. 1), 90 atoms in the conventional cell
Cell: a = 8.781 Å, b = 10.950 Å, c = 11.571 Å, α = 76.51 °, β = 82.37 °, γ = 74.49 °
Na: neighbours 6 to 8 O at 2.21–2.89 Å
Ti: neighbours 6 O at 1.78–2.24 Å
O: neighbours 2 to 3 Ti at 1.78–2.24 Å, 0 to 4 Na at 2.21–2.89 Å
Volume 173.2 Å³ per formula unit, formation energy −3.045 eV/atom